# MgCo2As2S2 polymorphs (computed, machine-learned potential, ±7 meV/atom)

A) Pm, 112.2 Å³ per formula unit, energy above the lowest 72 meV/atom; a = 5.072 Å, b = 3.312 Å, c = 6.909 Å, β = 104.9 °
   Mg (0.567, 0.000, 0.855): 3 S at 2.39–2.53 Å, 2 As at 2.54–2.60 Å
   Co (0.739, 0.000, 0.471): 3 S at 2.21–2.36 Å, 3 As at 2.36 Å
   Co (0.147, 0.500, 0.055): 2 S at 2.27 Å, 3 As at 2.40 Å
   As (0.001, 0.500, 0.360): 3 Co at 2.37–2.41 Å, 1 S at 2.44 Å
   As (0.040, 0.000, 0.794): 3 Co at 2.36–2.40 Å, 2 Mg at 2.54–2.60 Å
   S (0.453, 0.000, 0.170): 3 Co at 2.21–2.27 Å, 1 Mg at 2.39 Å
   S (0.469, 0.500, 0.568): 2 Co at 2.36 Å, 1 As at 2.44 Å, 2 Mg at 2.53 Å
B) Pm, 110.9 Å³ per formula unit, energy above the lowest 0 meV/atom; a = 4.977 Å, b = 3.424 Å, c = 6.699 Å, β = 103.7 °
   Mg (0.649, 0.500, 0.947): 3 S at 2.43–2.49 Å, 2 As at 2.86 Å
   Co (0.786, 0.000, 0.489): 3 S at 2.26–2.32 Å, 3 As at 2.32–2.39 Å
   Co (0.182, 0.500, 0.054): 3 As at 2.28–2.42 Å, 2 S at 2.35 Å
   As (0.053, 0.500, 0.379): 1 S at 2.37 Å, 3 Co at 2.39–2.42 Å
   As (0.044, 0.000, 0.827): 3 Co at 2.28–2.32 Å, 2 Mg at 2.86 Å
   S (0.504, 0.000, 0.170): 3 Co at 2.26–2.35 Å, 2 Mg at 2.49 Å
   S (0.518, 0.500, 0.574): 2 Co at 2.32 Å, 1 As at 2.37 Å, 1 Mg at 2.43 Å

---

# Relaxed crystal structures (±0.05 eV per atom)

### CoAsS
Space group P2_13 (No. 198), 12 atoms in the conventional cell
Cell: a = 5.547 Å
Co ×4 at 0.0064 0.9936 0.4936; neighbours 3 S at 2.28 Å, 3 As at 2.34 Å
As ×4 at 0.1198 0.3802 0.6198; neighbours 1 S at 2.28 Å, 3 Co at 2.34 Å
S ×4 at 0.8821 0.6179 0.3821; neighbours 3 Co at 2.28 Å, 1 As at 2.28 Å
Volume 42.7 Å³ per formula unit, formation energy -1.68 eV per formula unit
Same arrangement of atoms: PtSbTe, PdSbAs, RhPS, IrSbTe

### CuAlS2
Space group I-42d (No. 122), 16 atoms in the conventional cell
Cell: a = 5.310 Å, c = 10.416 Å
Al ×4 at 0.5000 0.0000 0.7500; neighbours 4 S at 2.25 Å
Cu ×4 at 0.0000 0.0000 0.5000; neighbours 4 S at 2.32 Å
S ×8 at 0.7500 0.7383 0.3750; neighbours 2 Al at 2.25 Å, 2 Cu at 2.32 Å
Volume 73.4 Å³ per formula unit, formation energy -4.21 eV per formula unit
Same arrangement of atoms: AgGaTe2, BeCN2, LiRuN2, CdSnAs2

### MgWGe2O6
Space group C2/c (No. 15), 40 atoms in the conventional cell
Cell: a = 13.128 Å, b = 8.916 Å, c = 4.895 Å, β = 92.84 °
Mg ×4 at 0.0000 0.6116 0.7500; neighbours 6 O at 2.04–2.23 Å
Ge ×8 at 0.8201 0.3879 0.8043; neighbours 3 O at 1.87–1.96 Å
W ×4 at 0.0000 0.1079 0.7500; neighbours 6 O at 1.83–2.11 Å
O ×8 at 0.8941 0.5409 0.0136; neighbours 2 Ge at 1.87–1.94 Å, 2 Mg at 2.04–2.23 Å
O ×8 at 0.9300 0.7462 0.4383; neighbours 1 W at 1.86 Å, 1 Ge at 1.96 Å, 1 Mg at 2.11 Å
O ×8 at 0.5848 0.4463 0.5417; neighbours 2 W at 1.83–2.11 Å
Volume 143.1 Å³ per formula unit, formation energy -19.86 eV per formula unit

### Li3CrB2O6
Space group P2_1/c (No. 14), 48 atoms in the conventional cell
Cell: a = 5.194 Å, b = 8.409 Å, c = 10.574 Å, β = 116.73 °
Li ×4 at 0.0199 0.9477 0.6428; neighbours 5 O at 1.85–2.32 Å
Li ×4 at 0.9322 0.6370 0.6218; neighbours 5 O at 1.97–2.19 Å
Li ×4 at 0.4433 0.9603 0.1272; neighbours 5 O at 1.95–2.30 Å
Cr ×4 at 0.5272 0.2842 0.1239; neighbours 6 O at 1.93–2.09 Å
B ×4 at 0.9649 0.3071 0.6194; neighbours 3 O at 1.36–1.39 Å
B ×4 at 0.4582 0.6425 0.1327; neighbours 3 O at 1.36–1.40 Å
O ×4 at 0.3449 0.3116 0.9145; neighbours 1 B at 1.38 Å, 2 Li at 1.97–2.06 Å, 1 Cr at 1.99 Å
O ×4 at 0.2441 0.9155 0.8873; neighbours 1 B at 1.39 Å, 4 Li at 1.99–2.32 Å, 1 Cr at 2.09 Å
O ×4 at 0.8072 0.6496 0.4032; neighbours 1 B at 1.36 Å, 1 Cr at 1.98 Å, 2 Li at 1.99–2.10 Å
O ×4 at 0.0920 0.6551 0.8513; neighbours 1 B at 1.38 Å, 2 Li at 1.85–2.19 Å, 1 Cr at 1.94 Å
O ×4 at 0.6930 0.2587 0.3334; neighbours 1 B at 1.40 Å, 3 Li at 1.95–2.23 Å, 1 Cr at 2.00 Å
O ×4 at 0.6086 0.9897 0.3512; neighbours 1 B at 1.36 Å, 1 Cr at 1.93 Å, 2 Li at 1.97–2.14 Å
Volume 103.1 Å³ per formula unit, formation energy -30.63 eV per formula unit

### Ba2YBi3O8
Space group P1 (No. 1), 14 atoms in the conventional cell
Cell: a = 3.926 Å, b = 5.715 Å, c = 11.146 Å, α = 91.98 °, β = 90.35 °, γ = 90.74 °
Ba ×1 at 0.6719 0.5231 0.8772; neighbours 6 O at 2.63–3.16 Å
Ba ×1 at 0.6961 0.5423 0.2251; neighbours 8 O at 2.63–3.04 Å
Y ×1 at 0.2547 0.5366 0.5272; neighbours 6 O at 2.16–2.49 Å
Bi ×1 at 0.8586 0.9629 0.6928; neighbours 4 O at 2.10–2.53 Å
Bi ×1 at 0.1774 0.0134 0.0556; neighbours 4 O at 2.11–2.82 Å
Bi ×1 at 0.9059 0.0427 0.3844; neighbours 5 O at 2.04–2.82 Å
O ×1 at 0.2052 0.1691 0.5981; neighbours 2 Bi at 2.10–2.72 Å, 1 Y at 2.28 Å
O ×1 at 0.7566 0.6918 0.5483; neighbours 2 Y at 2.16 Å, 2 Bi at 2.23–2.82 Å
O ×1 at 0.1869 0.6443 0.0406; neighbours 1 Bi at 2.11 Å, 4 Ba at 2.72–2.94 Å
O ×1 at 0.1970 0.6915 0.7377; neighbours 1 Bi at 2.13 Å, 1 Y at 2.49 Å, 2 Ba at 2.63–2.77 Å
O ×1 at 0.2435 0.7768 0.3583; neighbours 1 Bi at 2.04 Å, 1 Y at 2.37 Å, 2 Ba at 2.67–2.89 Å
O ×1 at 0.2306 0.3239 0.3504; neighbours 1 Bi at 2.08 Å, 1 Y at 2.28 Å, 2 Ba at 2.63–2.84 Å
O ×1 at 0.7908 0.0173 0.1889; neighbours 3 Bi at 2.13–2.82 Å, 2 Ba at 2.78–3.04 Å
O ×1 at 0.8248 0.0644 0.9155; neighbours 2 Bi at 2.11–2.53 Å, 2 Ba at 2.74–3.16 Å
Volume 249.9 Å³ per formula unit, formation energy -30.16 eV per formula unit

### Rh2B
Space group Pnma (No. 62), 12 atoms in the conventional cell
Cell: a = 5.479 Å, b = 3.767 Å, c = 6.505 Å
B ×4 at 0.7488 0.2500 0.3974; neighbours 9 Rh at 2.09–2.76 Å
Rh ×4 at 0.5204 0.2500 0.6555; neighbours 5 B at 2.09–2.76 Å, 10 Rh at 2.64–3.00 Å
Rh ×4 at 0.6343 0.2500 0.0873; neighbours 4 B at 2.11–2.34 Å, 10 Rh at 2.64–3.46 Å
Volume 33.6 Å³ per formula unit, formation energy -0.54 eV per formula unit

---

# Relaxed crystal structures (±5 kJ/mol per atom)

### MgCo4As4S4
Space group R3 (No. 146), 39 atoms in the conventional cell
Cell: a = 8.139 Å, c = 10.244 Å
Mg ×3 at 0.3333 0.6667 0.4600; neighbours 4 S at 2.17–3.01 Å, 3 As at 2.41 Å
Co ×9 at 0.6654 0.8478 0.3298; neighbours 3 As at 2.28–2.63 Å, 3 S at 2.36–2.49 Å
Co ×3 at 0.6667 0.3333 0.3566; neighbours 3 S at 2.31 Å, 3 As at 2.65 Å
As ×3 at 0.6667 0.3333 0.6942; neighbours 1 S at 2.26 Å, 3 Co at 2.38 Å
As ×9 at 0.6036 0.6598 0.5507; neighbours 3 Co at 2.28–2.65 Å, 1 S at 2.35 Å, 1 Mg at 2.41 Å
S ×3 at 0.3333 0.6667 0.2482; neighbours 1 Mg at 2.17 Å, 1 As at 2.26 Å, 3 Co at 2.49 Å
S ×9 at 0.4269 0.3525 0.4640; neighbours 3 Co at 2.31–2.37 Å, 1 As at 2.35 Å, 1 Mg at 3.01 Å
Volume 195.9 Å³ per formula unit, formation energy −358 kJ/mol

### Rb2NaInF6
Space group Fm-3m (No. 225), 40 atoms in the conventional cell
Cell: a = 8.601 Å
Rb ×8 at 0.7500 0.2500 0.2500; neighbours 12 F at 3.04 Å
Na ×4 at 0.5000 0.5000 0.5000; neighbours 6 F at 2.24 Å
In ×4 at 0.5000 0.0000 0.5000; neighbours 6 F at 2.06 Å
F ×24 at 0.2393 0.0000 0.0000; neighbours 1 In at 2.06 Å, 1 Na at 2.24 Å, 4 Rb at 3.04 Å
Volume 159.1 Å³ per formula unit, formation energy −2899 kJ/mol

### ErAu3
Space group Pmmn (No. 59), 8 atoms in the conventional cell, origin choice 2
Cell: a = 4.922 Å, b = 6.018 Å, c = 5.061 Å
Er ×2 at 0.7500 0.7500 0.1578; neighbours 12 Au at 2.94–3.01 Å, 4 Er at 4.20 Å
Au ×4 at 0.7500 0.0058 0.6620; neighbours 8 Au at 2.89–3.08 Å, 4 Er at 2.94–3.01 Å
Au ×2 at 0.2500 0.7500 0.8298; neighbours 8 Au at 2.89–3.02 Å, 4 Er at 2.97–3.01 Å
Volume 75.0 Å³ per formula unit, formation energy −269 kJ/mol

### La2AgHg
Space group Pm (No. 6), 4 atoms in the conventional cell
Cell: a = 5.413 Å, b = 3.814 Å, c = 5.417 Å, β = 90.20 °
La ×1 at 0.3759 0.5000 0.8699; neighbours 4 Hg at 3.30–3.33 Å, 4 Ag at 3.31 Å, 6 La at 3.79–3.88 Å
La ×1 at 0.8739 0.5000 0.3797; neighbours 4 Ag at 3.29–3.33 Å, 4 Hg at 3.31 Å, 6 La at 3.79–3.88 Å
Ag ×1 at 0.8767 0.0000 0.8842; neighbours 8 La at 3.29–3.33 Å
Hg ×1 at 0.3735 0.0000 0.3662; neighbours 8 La at 3.30–3.33 Å
Volume 111.8 Å³ per formula unit, formation energy −158 kJ/mol

### WP4O13
Space group P2_12_12_1 (No. 19), 72 atoms in the conventional cell
Cell: a = 7.008 Å, b = 8.086 Å, c = 16.159 Å
P ×4 at 0.5868 0.3320 0.9153; neighbours 4 O at 1.44–1.59 Å
P ×4 at 0.5692 0.8900 0.4186; neighbours 4 O at 1.44–1.59 Å
P ×4 at 0.6119 0.3840 0.6578; neighbours 4 O at 1.44–1.58 Å
P ×4 at 0.6185 0.8989 0.1575; neighbours 4 O at 1.44–1.58 Å
W ×4 at 0.7437 0.2583 0.2310; neighbours 6 O at 1.84–1.91 Å
O ×4 at 0.4918 0.2900 0.0017; neighbours 2 P at 1.58 Å
O ×4 at 0.5556 0.3059 0.1497; neighbours 1 P at 1.56 Å, 1 W at 1.90 Å
O ×4 at 0.5839 0.8121 0.8107; neighbours 1 P at 1.57 Å, 1 W at 1.86 Å
O ×4 at 0.5783 0.3257 0.3128; neighbours 1 P at 1.58 Å, 1 W at 1.84 Å
O ×4 at 0.6227 0.4344 0.5727; neighbours 1 P at 1.44 Å
O ×4 at 0.5779 0.7934 0.6460; neighbours 1 P at 1.55 Å, 1 W at 1.90 Å
O ×4 at 0.5593 0.0679 0.4194; neighbours 1 P at 1.44 Å
O ×4 at 0.6429 0.9516 0.0731; neighbours 1 P at 1.44 Å
O ×4 at 0.6519 0.0360 0.2252; neighbours 1 P at 1.57 Å, 1 W at 1.91 Å
O ×4 at 0.6568 0.5231 0.7233; neighbours 1 P at 1.58 Å, 1 W at 1.90 Å
O ×4 at 0.6756 0.4917 0.9063; neighbours 1 P at 1.44 Å
O ×4 at 0.7218 0.1768 0.9013; neighbours 2 P at 1.59 Å
O ×4 at 0.7463 0.2420 0.6918; neighbours 2 P at 1.58 Å
Volume 228.9 Å³ per formula unit, formation energy −3795 kJ/mol

### NdTc3
Space group P6_3/mmc (No. 194), 8 atoms in the conventional cell
Cell: a = 6.549 Å, c = 4.227 Å
Nd ×2 at 0.3333 0.6667 0.7500; neighbours 12 Tc at 3.10–3.30 Å, 8 Nd at 4.23–4.33 Å
Tc ×6 at 0.1336 0.2672 0.2500; neighbours 6 Tc at 2.60–2.63 Å, 4 Nd at 3.10–3.30 Å
Volume 78.5 Å³ per formula unit, formation energy 160 kJ/mol

### CaIr2P2
Space group P3_221 (No. 154), 15 atoms in the conventional cell
Cell: a = 6.590 Å, c = 7.024 Å
Ca ×3 at 0.3962 0.3962 0.5000; neighbours 6 P at 2.98–3.14 Å, 10 Ir at 3.09–3.83 Å, 4 Ca at 4.21 Å
P ×6 at 0.8869 0.2269 0.5420; neighbours 4 Ir at 2.23–2.36 Å, 3 Ca at 2.98–3.14 Å
Ir ×3 at 0.8648 0.8648 0.5000; neighbours 4 P at 2.34–2.36 Å, 4 Ir at 2.80–3.06 Å, 4 Ca at 3.09–3.50 Å
Ir ×3 at 0.4805 0.4805 0.0000; neighbours 4 P at 2.23–2.29 Å, 2 Ir at 3.06 Å, 6 Ca at 3.31–3.83 Å
Volume 88.1 Å³ per formula unit, formation energy −405 kJ/mol

### Mg14BiSiO16
Space group P1 (No. 1), 32 atoms in the conventional cell
Cell: a = 4.125 Å, b = 9.361 Å, c = 9.461 Å, α = 90.95 °, β = 90.01 °, γ = 90.15 °
Mg ×1 at 0.9998 0.9934 0.5226; neighbours 6 O at 2.05–2.37 Å
Mg ×1 at 0.0006 0.5402 0.0113; neighbours 6 O at 2.03–2.36 Å
Mg ×1 at 0.5066 0.9067 0.7290; neighbours 5 O at 1.90–2.14 Å
Mg ×1 at 0.4990 0.0173 0.3050; neighbours 5 O at 1.98–2.20 Å
Mg ×1 at 0.4997 0.5267 0.7943; neighbours 5 O at 1.97–2.09 Å
Mg ×1 at 0.4988 0.5675 0.2245; neighbours 5 O at 1.96–2.08 Å
Mg ×1 at 0.5103 0.7755 0.0384; neighbours 5 O at 1.90–2.12 Å
Mg ×1 at 0.4996 0.7281 0.4752; neighbours 5 O at 2.00–2.16 Å
Mg ×1 at 0.4986 0.2975 0.0087; neighbours 5 O at 1.96–2.43 Å
Mg ×1 at 0.4993 0.1991 0.6169; neighbours 4 O at 1.95–2.07 Å
Mg ×1 at 0.0004 0.7027 0.6826; neighbours 5 O at 1.97–2.08 Å
Mg ×1 at 0.0003 0.7939 0.2663; neighbours 6 O at 2.05–2.28 Å
Mg ×1 at 0.9987 0.3101 0.7965; neighbours 5 O at 2.03–2.06 Å
Mg ×1 at 0.9956 0.1595 0.1507; neighbours 4 O at 2.04–2.11 Å
Si ×1 at 0.0534 0.9568 0.9386; neighbours 3 O at 1.68–1.77 Å
Bi ×1 at 0.9984 0.4129 0.4110; neighbours 4 O at 2.26–2.68 Å
O ×1 at 0.9982 0.7924 0.0252; neighbours 1 Si at 1.77 Å, 4 Mg at 2.02–2.36 Å
O ×1 at 0.9997 0.7694 0.4828; neighbours 5 Mg at 2.00–2.12 Å
O ×1 at 0.9987 0.3236 0.0108; neighbours 5 Mg at 2.03–2.08 Å
O ×1 at 0.9995 0.2070 0.6043; neighbours 4 Mg at 2.04–2.13 Å, 1 Bi at 2.68 Å
O ×1 at 0.4998 0.7037 0.6844; neighbours 5 Mg at 1.94–2.07 Å
O ×1 at 0.5000 0.7882 0.2554; neighbours 6 Mg at 2.05–2.19 Å
O ×1 at 0.4988 0.3091 0.7939; neighbours 5 Mg at 1.95–2.06 Å
O ×1 at 0.4981 0.1883 0.1843; neighbours 4 Mg at 1.96–2.11 Å
O ×1 at 0.4583 0.9408 0.9266; neighbours 1 Si at 1.68 Å, 2 Mg at 1.90 Å
O ×1 at 0.4995 0.0005 0.5370; neighbours 5 Mg at 1.99–2.20 Å
O ×1 at 0.5005 0.5577 0.0134; neighbours 6 Mg at 2.00–2.43 Å
O ×1 at 0.4984 0.5118 0.4238; neighbours 2 Mg at 1.96–2.07 Å, 2 Bi at 2.26 Å
O ×1 at 0.9936 0.9130 0.7584; neighbours 1 Si at 1.76 Å, 4 Mg at 2.03–2.37 Å
O ×1 at 0.9991 0.0098 0.3073; neighbours 5 Mg at 2.05–2.06 Å
O ×1 at 0.9996 0.5273 0.7941; neighbours 5 Mg at 1.97–2.06 Å
O ×1 at 0.9989 0.5693 0.2265; neighbours 4 Mg at 2.05–2.13 Å, 1 Bi at 2.30 Å
Volume 365.3 Å³ per formula unit, formation energy −8316 kJ/mol

---

# Co3As2O8 polymorphs (±7 meV/atom)

1) P2_1/c, 143.6 Å³ per formula unit, energy above the lowest 0 meV/atom; a = 5.809 Å, b = 9.634 Å, c = 10.281 Å, β = 93.5 °
   Co: 6 O at 1.99–2.27 Å
   As: 4 O at 1.67–1.73 Å
   O: 1 As at 1.67–1.73 Å, 2 to 3 Co at 1.99–2.27 Å
2) P1, 153.9 Å³ per formula unit, energy above the lowest 292 meV/atom; a = 7.308 Å, b = 7.586 Å, c = 9.463 Å, α = 109.7 °, β = 108.4 °, γ = 92.8 °
   Co: 4 to 6 O at 1.73–2.33 Å
   As: 3 to 5 O at 1.66–1.88 Å
   O: 0 to 2 As at 1.66–1.88 Å, 0 to 3 Co at 1.73–2.33 Å
3) I-4, 145.2 Å³ per formula unit, energy above the lowest 15 meV/atom; a = 6.838 Å, c = 18.636 Å
   Co: 4 to 6 O at 2.02–2.20 Å
   As: 4 O at 1.66–1.74 Å
   O: 1 As at 1.66–1.74 Å, 2 to 3 Co at 2.02–2.20 Å
4) P2_1/c, 151.9 Å³ per formula unit, energy above the lowest 14 meV/atom; a = 6.443 Å, b = 8.471 Å, c = 11.133 Å, β = 90.8 °
   Co: 5 to 6 O at 1.94–2.31 Å
   As: 4 O at 1.67–1.71 Å
   O: 1 As at 1.67–1.71 Å, 2 to 3 Co at 1.94–2.31 Å

---

# Relaxed crystal structure (±0.03 eV per atom)

CoAs4F18
Space group P2_1/c (No. 14), 46 atoms in the conventional cell
Cell: a = 7.165 Å, b = 12.464 Å, c = 9.902 Å, β = 133.45 °
Co ×2 at 0.5000 0.5000 0.0000; neighbours 6 F at 2.02 Å
As ×2 at 0.0000 0.5000 0.5000; neighbours 6 F at 1.70–1.77 Å
As ×4 at 0.5824 0.2128 0.0570; neighbours 3 F at 1.70–1.80 Å
As ×2 at 0.0000 0.0000 0.5000; neighbours 6 F at 1.69–1.77 Å
F ×4 at 0.1762 0.0389 0.4430; neighbours 1 As at 1.77 Å, 1 Co at 2.03 Å
F ×4 at 0.5226 0.3431 0.9547; neighbours 1 As at 1.80 Å, 1 Co at 2.04 Å
F ×4 at 0.5431 0.7516 0.3544; neighbours 1 As at 1.70 Å
F ×4 at 0.7105 0.4662 0.2712; neighbours 1 As at 1.77 Å, 1 Co at 2.02 Å
F ×4 at 0.7243 0.0477 0.2896; neighbours 1 As at 1.71 Å
F ×4 at 0.0544 0.3782 0.0972; neighbours 1 As at 1.69 Å
F ×4 at 0.8260 0.5454 0.5474; neighbours 1 As at 1.70 Å
F ×4 at 0.9952 0.6243 0.4270; neighbours 1 As at 1.70 Å
F ×4 at 0.1110 0.7471 0.2493; neighbours 1 As at 1.70 Å
Volume 321.0 Å³ per formula unit, formation energy -52.26 eV per formula unit